Relaxed crystal structures (computed, from a machine-learned potential, ±0.05 eV per atom)

### YHoCu2
Space group Fm-3m (No. 225), 16 atoms in the conventional cell
Cell: a = 6.890 Å
Y ×4 at 0.0000 0.0000 0.0000; neighbours 8 Cu at 2.98 Å, 6 Ho at 3.45 Å
Ho ×4 at 0.5000 0.5000 0.5000; neighbours 8 Cu at 2.98 Å, 6 Y at 3.45 Å
Cu ×8 at 0.7500 0.7500 0.7500; neighbours 4 Ho at 2.98 Å, 4 Y at 2.98 Å
Volume 81.8 Å³ per formula unit, formation energy -0.92 eV per formula unit
Same arrangement of atoms: AcInTe2, Mg2LaCe, LiBe2Rh, CaTbPd2

---

### FeH5CPO4
Space group P1 (No. 1), 24 atoms in the conventional cell
Cell: a = 4.766 Å, b = 5.682 Å, c = 8.645 Å, α = 90.17 °, β = 90.02 °, γ = 90.47 °
Fe ×1 at 0.7758 0.9958 0.9741; neighbours 6 O at 2.03–2.34 Å
Fe ×1 at 0.2750 0.5013 0.0258; neighbours 6 O at 2.03–2.31 Å
P ×1 at 0.3390 0.0066 0.1947; neighbours 3 O at 1.51–1.55 Å, 1 C at 1.78 Å
P ×1 at 0.8385 0.4924 0.8053; neighbours 3 O at 1.51–1.55 Å, 1 C at 1.78 Å
H ×1 at 0.1473 0.4967 0.5895; neighbours 1 C at 1.09 Å
H ×1 at 0.6494 0.0030 0.4098; neighbours 1 C at 1.09 Å
H ×1 at 0.8818 0.6569 0.2119; neighbours 1 O at 0.97 Å
H ×1 at 0.3604 0.8515 0.7918; neighbours 1 O at 0.97 Å
H ×1 at 0.3405 0.1231 0.7966; neighbours 1 O at 0.97 Å
H ×1 at 0.8256 0.3878 0.2008; neighbours 1 O at 0.97 Å
H ×1 at 0.8394 0.6638 0.5543; neighbours 1 C at 1.09 Å
H ×1 at 0.3270 0.1432 0.4557; neighbours 1 C at 1.09 Å
H ×1 at 0.3415 0.8317 0.4448; neighbours 1 C at 1.09 Å
H ×1 at 0.8245 0.3519 0.5451; neighbours 1 C at 1.09 Å
C ×1 at 0.4223 0.9952 0.3957; neighbours 3 H at 1.09 Å, 1 P at 1.78 Å
C ×1 at 0.9204 0.5019 0.6041; neighbours 3 H at 1.09 Å, 1 P at 1.78 Å
O ×1 at 0.9734 0.5052 0.2131; neighbours 2 H at 0.97 Å, 1 Fe at 2.17 Å
O ×1 at 0.4722 0.9945 0.7866; neighbours 2 H at 0.97 Å, 1 Fe at 2.17 Å
O ×1 at 0.5246 0.4960 0.8256; neighbours 1 P at 1.51 Å, 1 Fe at 2.10 Å
O ×1 at 0.0248 0.9992 0.1750; neighbours 1 P at 1.51 Å, 1 Fe at 2.10 Å
O ×1 at 0.4866 0.7987 0.1124; neighbours 1 P at 1.55 Å, 2 Fe at 2.10–2.14 Å
O ×1 at 0.9783 0.2719 0.8755; neighbours 1 P at 1.55 Å, 2 Fe at 2.03–2.31 Å
O ×1 at 0.9887 0.7024 0.8862; neighbours 1 P at 1.55 Å, 2 Fe at 2.10–2.16 Å
O ×1 at 0.4794 0.2293 0.1256; neighbours 1 P at 1.55 Å, 2 Fe at 2.03–2.34 Å
Volume 117.1 Å³ per formula unit, formation energy -14.89 eV per formula unit

---

### LiU2Cl3O8
Space group P-1 (No. 2), 28 atoms in the conventional cell
Cell: a = 8.142 Å, b = 8.703 Å, c = 9.004 Å, α = 103.25 °, β = 116.14 °, γ = 90.52 °
Li ×2 at 0.5629 0.6964 0.8510; neighbours 4 O at 1.89–2.35 Å, 1 Cl at 2.74 Å
U ×2 at 0.0796 0.1560 0.2510; neighbours 3 O at 1.76–2.17 Å, 3 Cl at 2.70–2.77 Å
U ×2 at 0.8599 0.5830 0.3223; neighbours 5 O at 1.77–2.33 Å, 2 Cl at 2.78 Å
Cl ×2 at 0.7673 0.4649 0.9751; neighbours 1 O at 1.68 Å, 1 Li at 2.74 Å, 1 U at 2.80 Å
Cl ×2 at 0.1387 0.8651 0.0920; neighbours 2 U at 2.76 Å
Cl ×2 at 0.3040 0.1597 0.5800; neighbours 2 U at 2.70–2.78 Å
O ×2 at 0.2688 0.2398 0.2302; neighbours 1 U at 1.80 Å, 1 Li at 1.94 Å
O ×2 at 0.8903 0.0594 0.2540; neighbours 1 U at 1.76 Å
O ×2 at 0.0540 0.7116 0.3662; neighbours 1 U at 1.77 Å
O ×2 at 0.6624 0.4457 0.2690; neighbours 1 U at 1.81 Å, 1 Li at 1.91 Å
O ×2 at 0.0402 0.3820 0.3870; neighbours 3 U at 2.17–2.31 Å
O ×2 at 0.7039 0.6346 0.0545; neighbours 1 Cl at 1.68 Å, 1 Li at 1.89 Å, 1 U at 2.33 Å
O ×2 at 0.5116 0.9582 0.9433; neighbours 1 O at 1.20 Å, 1 Li at 2.35 Å
O ×2 at 0.4511 0.5441 0.4619; neighbours 1 O at 1.21 Å
Volume 276.6 Å³ per formula unit, formation energy -29.11 eV per formula unit

---

### SmGdCo17
Space group R3m (No. 160), 57 atoms in the conventional cell
Cell: a = 8.315 Å, c = 12.132 Å
Sm ×3 at 0.0000 0.0000 0.6558; neighbours 19 Co at 2.98–3.23 Å, 4 Gd at 3.79–4.81 Å
Gd ×3 at 0.0000 0.0000 0.3435; neighbours 19 Co at 2.98–3.21 Å, 4 Sm at 3.79–4.81 Å
Co ×18 at 0.9546 0.3332 0.3334; neighbours 10 Co at 2.37–2.66 Å, 1 Gd at 2.98 Å, 1 Sm at 2.98 Å
Co ×9 at 0.1685 0.3370 0.4871; neighbours 9 Co at 2.39–2.58 Å, 1 Gd at 2.99 Å, 2 Sm at 3.10–3.17 Å
Co ×9 at 0.8316 0.6631 0.5126; neighbours 9 Co at 2.39–2.58 Å, 1 Sm at 2.98 Å, 2 Gd at 3.10–3.18 Å
Co ×9 at 0.8336 0.6672 0.1669; neighbours 10 Co at 2.37–2.55 Å, 1 Gd at 3.21 Å, 1 Sm at 3.23 Å
Co ×3 at 0.0000 0.0000 0.0960; neighbours 13 Co at 2.33–2.66 Å, 1 Gd at 3.00 Å
Co ×3 at 0.0000 0.0000 0.9041; neighbours 13 Co at 2.33–2.66 Å, 1 Sm at 3.01 Å
Volume 242.1 Å³ per formula unit, formation energy -1.48 eV per formula unit
Same arrangement of atoms: PrErCo17, CeYCo17, NdSmFe17, SmYCo17

---

### BaS4O13
Space group C2/c (No. 15), 72 atoms in the conventional cell
Cell: a = 9.223 Å, b = 11.640 Å, c = 9.513 Å, β = 98.13 °
Ba ×4 at 0.5000 0.3043 0.2500; neighbours 10 O at 2.73–2.91 Å
S ×8 at 0.5952 0.8249 0.3824; neighbours 4 O at 1.42–1.61 Å
S ×8 at 0.7533 0.0435 0.4272; neighbours 4 O at 1.42–1.78 Å
O ×8 at 0.7153 0.7715 0.3310; neighbours 1 S at 1.42 Å, 1 Ba at 2.86 Å
O ×8 at 0.5002 0.7571 0.4529; neighbours 1 S at 1.42 Å, 1 Ba at 2.91 Å
O ×4 at 0.5000 0.8891 0.2500; neighbours 2 S at 1.61 Å
O ×8 at 0.6384 0.9302 0.4728; neighbours 2 S at 1.52–1.78 Å
O ×8 at 0.6539 0.1053 0.3264; neighbours 1 S at 1.42 Å, 1 Ba at 2.76 Å
O ×8 at 0.7850 0.0923 0.5656; neighbours 1 S at 1.43 Å, 1 Ba at 2.73 Å
O ×8 at 0.8695 0.9840 0.3743; neighbours 1 S at 1.43 Å, 1 Ba at 2.76 Å
Volume 252.7 Å³ per formula unit, formation energy -30.79 eV per formula unit

---

### Y2Co5Cu5
Space group Pmmm (No. 47), 12 atoms in the conventional cell
Cell: a = 4.028 Å, b = 5.024 Å, c = 8.453 Å
Y ×1 at 0.0000 0.5000 0.0000; neighbours 6 Co at 2.84–2.93 Å, 12 Cu at 3.18–3.22 Å, 2 Y at 4.03 Å
Y ×1 at 0.0000 0.0000 0.5000; neighbours 10 Co at 2.83–3.22 Å, 8 Cu at 3.17 Å, 2 Y at 4.03 Å
Co ×2 at 0.0000 0.5000 0.3465; neighbours 5 Co at 2.40–2.98 Å, 4 Cu at 2.51 Å, 3 Y at 2.83–2.93 Å
Co ×2 at 0.0000 0.0000 0.8426; neighbours 6 Cu at 2.41–2.50 Å, 3 Co at 2.66–2.98 Å, 3 Y at 2.84–2.90 Å
Co ×1 at 0.5000 0.5000 0.5000; neighbours 4 Co at 2.40 Å, 4 Cu at 2.45 Å, 4 Y at 3.22 Å
Cu ×1 at 0.5000 0.0000 0.0000; neighbours 4 Co at 2.41 Å, 4 Cu at 2.46 Å, 4 Y at 3.22 Å
Cu ×4 at 0.5000 0.7505 0.2509; neighbours 5 Co at 2.45–2.51 Å, 3 Cu at 2.46–2.52 Å, 4 Y at 3.17 Å
Volume 171.0 Å³ per formula unit, formation energy -0.59 eV per formula unit